# Crystal structure (calculated, from a machine-learned potential, ±3 kJ/mol per atom)

Mn3V2O8
Space group I-4 (No. 82), 78 atoms in the conventional cell
Cell: a = 6.990 Å, c = 19.506 Å
Mn ×4 at 0.5000 0.5000 0.7267; neighbours 6 O at 2.13–2.26 Å
Mn ×4 at 0.5000 0.0000 0.5238; neighbours 6 O at 2.14–2.20 Å
Mn ×2 at 0.0000 0.0000 0.5000; neighbours 4 O at 2.18 Å
Mn ×8 at 0.7417 0.2550 0.6261; neighbours 6 O at 2.07–2.28 Å
V ×8 at 0.1515 0.2467 0.6240; neighbours 4 O at 1.70–1.78 Å
V ×2 at 0.5000 0.5000 0.5000; neighbours 4 O at 1.72 Å
V ×2 at 0.0000 0.5000 0.2500; neighbours 4 O at 1.72 Å
O ×8 at 0.5539 0.2950 0.5446; neighbours 1 V at 1.72 Å, 2 Mn at 2.08–2.14 Å
O ×8 at 0.5498 0.2052 0.7049; neighbours 1 V at 1.72 Å, 2 Mn at 2.07–2.13 Å
O ×8 at 0.9946 0.2756 0.5527; neighbours 1 V at 1.78 Å, 3 Mn at 2.16–2.28 Å
O ×8 at 0.9988 0.1984 0.6893; neighbours 1 V at 1.70 Å, 2 Mn at 2.15–2.21 Å
O ×8 at 0.0428 0.7262 0.3995; neighbours 1 V at 1.72 Å, 2 Mn at 2.14–2.20 Å
O ×8 at 0.5519 0.2767 0.3552; neighbours 1 V at 1.71 Å, 2 Mn at 2.11–2.26 Å
Volume 158.9 Å³ per formula unit, formation energy -2906 kJ/mol